PtO polymorphs (calculated, ±7 meV/atom)

1) P4_2/mmc, 25.2 Å³ per formula unit, relative energy 0 meV/atom; a = 3.099 Å, c = 5.257 Å
   Pt (0.000, 0.500, 0.500): 4 O at 2.03 Å
   O (0.000, 0.000, 0.750): 4 Pt at 2.03 Å

2) Fm-3m, 23.7 Å³ per formula unit, relative energy 892 meV/atom; a = 4.558 Å
   Pt (0.000, 0.500, 0.500): 6 O at 2.28 Å
   O (0.500, 0.500, 0.500): 6 Pt at 2.28 Å

* * *

PtP4IO10 polymorphs

a) P1, 264.8 Å³ per formula unit, relative energy 0 meV/atom; a = 7.638 Å, b = 9.363 Å, c = 15.259 Å, α = 86.2 °, β = 88.7 °, γ = 76.6 °
   P: 3 to 4 O at 1.44–1.66 Å, 0 to 1 I at 2.53–2.72 Å, 0 to 1 Pt at 2.22–2.24 Å
   Pt: 2 to 3 O at 2.07–2.21 Å, 1 P at 2.22–2.24 Å, 0 to 2 I at 2.57–2.72 Å
   I: 1 to 2 Pt at 2.57–2.72 Å, 0 to 1 P at 2.53–2.72 Å, 0 to 1 O at 2.13 Å
   O: 1 to 2 P at 1.44–1.66 Å, 0 to 1 Pt at 2.07–2.21 Å, 0 to 1 I at 2.13 Å

b) P2_1/c, 352.3 Å³ per formula unit, relative energy 82 meV/atom; a = 8.210 Å, b = 17.327 Å, c = 10.124 Å, β = 101.9 °
   P: 3 to 4 O at 1.44–1.73 Å, 0 to 1 P at 2.33–2.37 Å, 0 to 1 Pt at 2.18 Å
   Pt: 2 O at 2.05–2.18 Å, 1 P at 2.18 Å, 1 I at 2.48 Å
   I: 1 Pt at 2.48 Å
   O: 1 to 2 P at 1.44–1.73 Å, 0 to 1 Pt at 2.05–2.18 Å

* * *

PtPb polymorphs (±1.3 kJ/mol)

1) P6_3/mmc, 42.4 Å³ per formula unit, relative energy 0.0 kJ/mol; a = 4.233 Å, c = 5.465 Å
   Pt (0.000, 0.000, 0.500): 2 Pt at 2.73 Å, 6 Pb at 2.80 Å
   Pb (0.333, 0.667, 0.250): 6 Pt at 2.80 Å
2) P6_3/mmc, 42.3 Å³ per formula unit, relative energy 72.8 kJ/mol; a = 3.620 Å, c = 7.453 Å
   Pt (0.333, 0.667, 0.250): 6 Pb at 2.80 Å
   Pb (0.000, 0.000, 0.000): 6 Pt at 2.80 Å, 6 Pb at 3.62 Å

* * *

PtRe2N4O8 polymorphs (±2 kcal/mol)

a) P1, 230.1 Å³ per formula unit, relative energy 27.8 kcal/mol
   Re: 1 N at 1.73–1.77 Å, 3 O at 1.71–1.82 Å
   Pt: 3 N at 1.96–2.10 Å, 2 O at 1.97 Å
   N: 0 to 1 O at 1.09–1.12 Å, 0 to 1 Pt at 1.96–2.10 Å, 0 to 1 Re at 1.73–1.77 Å
   O: 0 to 1 Re at 1.71–1.82 Å, 0 to 1 Pt at 1.97 Å, 0 to 1 N at 1.09–1.12 Å
b) P-1, 185.5 Å³ per formula unit, relative energy 0.0 kcal/mol
   Re: 6 O at 1.69–2.57 Å, 1 N at 2.02 Å
   Pt: 4 N at 1.94–2.04 Å
   N: 0 to 1 N at 1.09 Å, 1 Pt at 1.94–2.04 Å, 0 to 1 O at 1.25 Å, 0 to 1 Re at 2.02 Å
   O: 1 to 2 Re at 1.69–2.57 Å, 0 to 1 N at 1.25 Å